# Crystal structures (computed, ±3 kJ/mol per atom)

Sb4Cl2O5
Space group P2_1/c (No. 14), 22 atoms in the conventional cell
Cell: a = 6.183 Å, b = 5.100 Å, c = 13.448 Å, β = 97.78 °
Sb ×4 at 0.7055 0.1168 0.7992; neighbours 3 O at 1.97–2.05 Å, 1 Cl at 2.88 Å
Sb ×4 at 0.3105 0.2220 0.9493; neighbours 4 O at 1.91–2.42 Å
Cl ×4 at 0.0093 0.2042 0.6150; neighbours 1 Sb at 2.88 Å
O ×4 at 0.4296 0.0058 0.0816; neighbours 3 Sb at 2.01–2.14 Å
O ×4 at 0.4250 0.3361 0.7897; neighbours 3 Sb at 1.97–2.42 Å
O ×2 at 0.5000 0.0000 0.5000; neighbours 2 Sb at 1.91 Å
Volume 210.1 Å³ per formula unit, formation energy -1490 kJ/mol

SbClO
Space group P2_1/c (No. 14), 36 atoms in the conventional cell
Cell: a = 7.871 Å, b = 10.735 Å, c = 9.476 Å, β = 103.84 °
Sb ×4 at 0.7203 0.0224 0.0757; neighbours 4 O at 1.96–2.25 Å
Sb ×4 at 0.9232 0.2443 0.4107; neighbours 2 O at 1.97–2.02 Å, 2 Cl at 2.39–2.89 Å
Sb ×4 at 0.4840 0.1729 0.2717; neighbours 2 O at 2.00 Å, 1 Cl at 2.40 Å
Cl ×4 at 0.8886 0.4027 0.0909; neighbours 1 Sb at 2.39 Å
Cl ×4 at 0.4070 0.3587 0.1307; neighbours 1 Sb at 2.40 Å
Cl ×4 at 0.1050 0.1092 0.1566; neighbours 1 Sb at 2.89 Å
O ×4 at 0.4733 0.0684 0.0949; neighbours 3 Sb at 2.00–2.17 Å
O ×4 at 0.7345 0.1588 0.2588; neighbours 3 Sb at 2.01–2.25 Å
O ×4 at 0.7205 0.3395 0.4412; neighbours 2 Sb at 1.96–1.97 Å
Volume 64.8 Å³ per formula unit, formation energy -381 kJ/mol

Sb8Cl2O11
Space group P1 (No. 1), 42 atoms in the conventional cell
Cell: a = 6.801 Å, b = 7.210 Å, c = 18.531 Å, α = 82.28 °, β = 85.06 °, γ = 85.90 °
Sb ×1 at 0.8781 0.0293 0.5831; neighbours 2 O at 1.92–1.94 Å, 1 Cl at 2.40 Å
Sb ×1 at 0.8712 0.8308 0.8126; neighbours 3 O at 1.94–2.05 Å
Sb ×1 at 0.2805 0.5387 0.8381; neighbours 3 O at 1.94–2.01 Å
Sb ×1 at 0.7222 0.8000 0.0213; neighbours 2 O at 1.94–2.04 Å, 1 Cl at 2.46 Å
Sb ×1 at 0.7434 0.4213 0.9264; neighbours 3 O at 1.94–2.10 Å
Sb ×1 at 0.9835 0.7570 0.2625; neighbours 3 O at 1.92–2.08 Å
Sb ×1 at 0.4373 0.4889 0.3228; neighbours 3 O at 1.92–1.96 Å
Sb ×1 at 0.8631 0.4990 0.4441; neighbours 3 O at 1.94 Å
Sb ×1 at 0.1818 0.6068 0.5677; neighbours 3 O at 1.94–1.98 Å
Sb ×1 at 0.6616 0.5242 0.7035; neighbours 3 O at 1.95–1.97 Å
Sb ×1 at 0.0860 0.2304 0.7179; neighbours 3 O at 1.95–2.02 Å
Sb ×1 at 0.2877 0.5405 0.0384; neighbours 3 O at 1.92–2.05 Å
Sb ×1 at 0.1488 0.1492 0.9612; neighbours 3 O at 1.94–2.04 Å, 1 Cl at 2.84 Å
Sb ×1 at 0.7540 0.4149 0.1688; neighbours 3 O at 1.95–1.99 Å
Sb ×1 at 0.2244 0.2313 0.1994; neighbours 3 O at 1.92–2.03 Å
Sb ×1 at 0.9380 0.0478 0.3946; neighbours 2 O at 1.92–1.96 Å, 1 Cl at 2.42 Å
Cl ×1 at 0.5335 0.0032 0.6207; neighbours 1 Sb at 2.40 Å
Cl ×1 at 0.4216 0.8825 0.0965; neighbours 1 Sb at 2.46 Å
Cl ×1 at 0.4966 0.9849 0.8937; neighbours 1 Sb at 2.84 Å
Cl ×1 at 0.2607 0.9814 0.4416; neighbours 1 Sb at 2.42 Å
O ×1 at 0.9645 0.0189 0.6798; neighbours 2 Sb at 1.92–2.02 Å
O ×1 at 0.0888 0.6671 0.7738; neighbours 2 Sb at 1.94–1.97 Å
O ×1 at 0.6705 0.6976 0.7765; neighbours 2 Sb at 1.94–1.97 Å
O ×1 at 0.9325 0.7621 0.5793; neighbours 2 Sb at 1.94–1.98 Å
O ×1 at 0.8789 0.6605 0.9103; neighbours 2 Sb at 1.99–2.05 Å
O ×1 at 0.8345 0.6367 0.1012; neighbours 2 Sb at 1.94–1.97 Å
O ×1 at 0.2503 0.6831 0.2858; neighbours 2 Sb at 1.92 Å
O ×1 at 0.6416 0.5616 0.2451; neighbours 2 Sb at 1.95 Å
O ×1 at 0.8629 0.7024 0.3640; neighbours 2 Sb at 1.94–1.99 Å
O ×1 at 0.5749 0.5794 0.9997; neighbours 3 Sb at 2.04–2.10 Å
O ×1 at 0.1229 0.5375 0.4747; neighbours 2 Sb at 1.94 Å
O ×1 at 0.3345 0.3020 0.9967; neighbours 2 Sb at 1.94–1.97 Å
O ×1 at 0.0631 0.3853 0.6224; neighbours 2 Sb at 1.96–1.97 Å
O ×1 at 0.4144 0.4344 0.7538; neighbours 2 Sb at 1.95 Å
O ×1 at 0.8287 0.3289 0.7554; neighbours 2 Sb at 1.95 Å
O ×1 at 0.9109 0.3033 0.0016; neighbours 2 Sb at 1.94–2.04 Å
O ×1 at 0.1176 0.3159 0.8682; neighbours 2 Sb at 1.98–2.01 Å
O ×1 at 0.3729 0.4290 0.1316; neighbours 2 Sb at 1.92–2.03 Å
O ×1 at 0.9693 0.3184 0.3796; neighbours 2 Sb at 1.94 Å
O ×1 at 0.3736 0.2717 0.2789; neighbours 2 Sb at 1.92–1.95 Å
O ×1 at 0.0099 0.4216 0.2129; neighbours 2 Sb at 1.95–1.99 Å
O ×1 at 0.0089 0.0206 0.2937; neighbours 2 Sb at 1.92–2.08 Å
Volume 447.7 Å³ per formula unit, formation energy -2704 kJ/mol

Sb8Cl2O11
Space group P-1 (No. 2), 84 atoms in the conventional cell
Cell: a = 10.245 Å, b = 11.192 Å, c = 13.870 Å, α = 78.97 °, β = 76.32 °, γ = 73.03 °
Sb ×2 at 0.3683 0.8858 0.7281; neighbours 4 O at 1.95–2.21 Å
Sb ×2 at 0.2998 0.6337 0.3926; neighbours 4 O at 1.96–2.31 Å
Sb ×2 at 0.9929 0.3766 0.8148; neighbours 4 O at 1.98–2.23 Å
Sb ×2 at 0.3063 0.8701 0.1352; neighbours 3 O at 1.97–2.07 Å, 1 Cl at 2.85 Å
Sb ×2 at 0.8345 0.8542 0.6874; neighbours 3 O at 1.98–2.04 Å
Sb ×2 at 0.3171 0.1265 0.8623; neighbours 3 O at 1.95–1.98 Å
Sb ×2 at 0.2829 0.3806 0.6384; neighbours 4 O at 1.98–2.28 Å
Sb ×2 at 0.3725 0.6492 0.9737; neighbours 3 O at 1.95–2.05 Å, 1 Cl at 2.85 Å
Sb ×2 at 0.0135 0.6129 0.5605; neighbours 4 O at 1.99–2.26 Å
Sb ×2 at 0.1796 0.9056 0.5554; neighbours 4 O at 2.00–2.30 Å
Sb ×2 at 0.8380 0.5849 0.9699; neighbours 4 O at 1.99–2.29 Å
Sb ×2 at 0.0041 0.1055 0.0684; neighbours 3 O at 1.94–1.98 Å
Sb ×2 at 0.9774 0.1481 0.6866; neighbours 4 O at 1.99–2.37 Å
Sb ×2 at 0.6550 0.8586 0.5081; neighbours 3 O at 1.96–2.06 Å
Sb ×2 at 0.6581 0.5973 0.7561; neighbours 3 O at 1.95–2.02 Å
Sb ×2 at 0.1910 0.6606 0.7932; neighbours 4 O at 1.95–2.45 Å
Cl ×2 at 0.5393 0.8244 0.9089; neighbours 1 Sb at 2.85 Å
Cl ×2 at 0.4778 0.8959 0.3504
Cl ×2 at 0.5095 0.6383 0.1672; neighbours 1 Sb at 2.85 Å
Cl ×2 at 0.5041 0.3704 0.4078
O ×2 at 0.2209 0.2713 0.5718; neighbours 2 Sb at 1.96–1.98 Å
O ×2 at 0.9908 0.2459 0.1410; neighbours 2 Sb at 1.95–1.98 Å
O ×2 at 0.7882 0.1749 0.2999; neighbours 3 Sb at 2.05–2.10 Å
O ×2 at 0.2429 0.0125 0.8096; neighbours 2 Sb at 1.95–1.98 Å
O ×2 at 0.2281 0.5375 0.3222; neighbours 2 Sb at 1.95 Å
O ×2 at 0.1845 0.0944 0.4554; neighbours 3 Sb at 1.99–2.30 Å
O ×2 at 0.9833 0.2646 0.3537; neighbours 2 Sb at 1.98 Å
O ×2 at 0.2166 0.5725 0.9659; neighbours 3 Sb at 1.99–2.45 Å
O ×2 at 0.8219 0.8702 0.0138; neighbours 2 Sb at 1.94–1.95 Å
O ×2 at 0.7923 0.7189 0.2079; neighbours 3 Sb at 1.98–2.28 Å
O ×2 at 0.9062 0.2698 0.5657; neighbours 3 Sb at 2.07–2.13 Å
O ×2 at 0.9732 0.5253 0.0899; neighbours 3 Sb at 2.02–2.29 Å
O ×2 at 0.0080 0.9991 0.3805; neighbours 2 Sb at 1.99 Å
O ×2 at 0.9220 0.5325 0.3101; neighbours 3 Sb at 1.98–2.26 Å
O ×2 at 0.2628 0.2711 0.3339; neighbours 2 Sb at 1.97–2.04 Å
O ×2 at 0.7703 0.1998 0.7271; neighbours 3 Sb at 1.99–2.31 Å
O ×2 at 0.6934 0.2587 0.1506; neighbours 3 Sb at 1.99–2.21 Å
O ×2 at 0.1005 0.9740 0.1629; neighbours 3 Sb at 1.97–2.37 Å
O ×2 at 0.2459 0.7701 0.0601; neighbours 2 Sb at 1.95–1.97 Å
O ×2 at 0.7804 0.4602 0.4681; neighbours 3 Sb at 2.00–2.13 Å
O ×2 at 0.1853 0.4523 0.1676; neighbours 3 Sb at 2.02–2.23 Å
O ×2 at 0.7062 0.0003 0.4008; neighbours 3 Sb at 2.04–2.15 Å
Volume 366.3 Å³ per formula unit, formation energy -2922 kJ/mol

Sb3Se2ClO8
Space group P1 (No. 1), 28 atoms in the conventional cell
Cell: a = 6.794 Å, b = 7.590 Å, c = 10.256 Å, α = 82.63 °, β = 84.87 °, γ = 86.28 °
Sb ×1 at 0.9765 0.6014 0.7825; neighbours 3 O at 2.01–2.38 Å, 1 Cl at 2.57 Å
Sb ×1 at 0.0657 0.7627 0.1675; neighbours 3 O at 1.95–2.27 Å, 1 Cl at 2.36 Å
Sb ×1 at 0.9523 0.1789 0.7346; neighbours 4 O at 2.01–2.34 Å
Sb ×1 at 0.8356 0.4996 0.4586; neighbours 4 O at 1.97–2.27 Å
Sb ×1 at 0.1923 0.1741 0.0240; neighbours 3 O at 1.98–2.05 Å
Sb ×1 at 0.8338 0.1057 0.3366; neighbours 4 O at 1.94–2.22 Å
Se ×1 at 0.5242 0.4976 0.7331; neighbours 3 O at 1.66–1.74 Å
Se ×1 at 0.4111 0.0038 0.7386; neighbours 3 O at 1.64–1.75 Å
Se ×1 at 0.6956 0.4833 0.1494; neighbours 3 O at 1.67–1.77 Å
Se ×1 at 0.3455 0.0173 0.3473; neighbours 3 O at 1.69–1.71 Å
Cl ×1 at 0.9347 0.8248 0.5746; neighbours 1 Sb at 2.57 Å
Cl ×1 at 0.3027 0.6280 0.0236; neighbours 1 Sb at 2.36 Å
O ×1 at 0.0173 0.3041 0.8854; neighbours 3 Sb at 2.01–2.38 Å
O ×1 at 0.3614 0.0298 0.9052; neighbours 1 Se at 1.75 Å, 1 Sb at 1.98 Å
O ×1 at 0.6298 0.5582 0.2943; neighbours 1 Se at 1.67 Å, 1 Sb at 2.27 Å
O ×1 at 0.6800 0.6207 0.8070; neighbours 1 Se at 1.74 Å, 1 Sb at 2.01 Å
O ×1 at 0.3163 0.9290 0.2051; neighbours 1 Se at 1.71 Å, 1 Sb at 2.27 Å
O ×1 at 0.1461 0.1620 0.3522; neighbours 1 Se at 1.69 Å, 1 Sb at 2.22 Å
O ×1 at 0.9675 0.4311 0.6460; neighbours 3 Sb at 2.02–2.18 Å
O ×1 at 0.6281 0.2959 0.7706; neighbours 1 Se at 1.66 Å, 1 Sb at 2.34 Å
O ×1 at 0.8788 0.3187 0.2002; neighbours 1 Se at 1.77 Å, 1 Sb at 2.02 Å
O ×1 at 0.2531 0.1731 0.6723; neighbours 1 Se at 1.73 Å, 1 Sb at 2.09 Å
O ×1 at 0.0019 0.9824 0.0554; neighbours 2 Sb at 1.95–1.99 Å
O ×1 at 0.7862 0.2441 0.4838; neighbours 2 Sb at 1.94–1.97 Å
O ×1 at 0.3004 0.8228 0.7250; neighbours 1 Se at 1.64 Å
O ×1 at 0.8520 0.6346 0.0682; neighbours 1 Se at 1.70 Å, 1 Sb at 2.19 Å
O ×1 at 0.5849 0.5559 0.5671; neighbours 1 Se at 1.72 Å, 1 Sb at 2.00 Å
O ×1 at 0.5262 0.1606 0.2919; neighbours 1 Se at 1.70 Å, 1 Sb at 2.18 Å
Volume 260.8 Å³ per formula unit, formation energy -1496 kJ/mol

YSb3Se2ClO8
Space group P1 (No. 1), 30 atoms in the conventional cell
Cell: a = 7.132 Å, b = 7.962 Å, c = 9.828 Å, α = 81.88 °, β = 86.23 °, γ = 87.72 °
Y ×1 at 0.1829 0.1162 0.9927; neighbours 6 O at 2.20–2.37 Å
Y ×1 at 0.8189 0.5395 0.5005; neighbours 6 O at 2.15–2.37 Å
Sb ×1 at 0.4700 0.7547 0.7813; neighbours 3 O at 2.05–2.32 Å, 1 Cl at 2.44 Å
Sb ×1 at 0.3557 0.7082 0.3080; neighbours 2 O at 1.97–2.13 Å
Sb ×1 at 0.5548 0.2820 0.7210; neighbours 3 O at 1.97–2.39 Å
Sb ×1 at 0.3772 0.2971 0.4651; neighbours 1 O at 2.34 Å, 1 Cl at 2.62 Å
Sb ×1 at 0.5899 0.9055 0.0840; neighbours 2 O at 2.05–2.08 Å
Sb ×1 at 0.5910 0.2811 0.2157; neighbours 2 O at 2.02–2.05 Å
Se ×1 at 0.0810 0.5040 0.7929; neighbours 3 O at 1.67–1.72 Å
Se ×1 at 0.9494 0.0653 0.6862; neighbours 3 O at 1.65–1.79 Å
Se ×1 at 0.0424 0.5036 0.1659; neighbours 3 O at 1.67–1.75 Å
Se ×1 at 0.9440 0.9786 0.3288; neighbours 3 O at 1.66–1.72 Å
Cl ×1 at 0.3578 0.9664 0.5001; neighbours 1 Sb at 2.62 Å
Cl ×1 at 0.6446 0.5877 0.9618; neighbours 1 Sb at 2.44 Å
O ×1 at 0.3954 0.9108 0.9392; neighbours 2 Sb at 2.05–2.15 Å, 1 Y at 2.28 Å
O ×1 at 0.9604 0.0709 0.8564; neighbours 1 Se at 1.69 Å, 1 Y at 2.21 Å
O ×1 at 0.9540 0.4180 0.3228; neighbours 1 Se at 1.69 Å, 1 Y at 2.26 Å
O ×1 at 0.2166 0.6518 0.8488; neighbours 1 Se at 1.72 Å, 1 Sb at 2.05 Å
O ×1 at 0.8784 0.7804 0.3786; neighbours 1 Se at 1.66 Å, 1 Y at 2.15 Å
O ×1 at 0.7286 0.0531 0.2716; neighbours 1 Se at 1.72 Å, 1 Sb at 2.05 Å
O ×1 at 0.5955 0.5274 0.6779; neighbours 2 Sb at 1.97–2.32 Å, 1 Y at 2.28 Å
O ×1 at 0.2385 0.3339 0.8043; neighbours 1 Se at 1.72 Å, 1 Y at 2.37 Å, 1 Sb at 2.39 Å
O ×1 at 0.0545 0.3342 0.0834; neighbours 1 Se at 1.67 Å, 1 Y at 2.20 Å
O ×1 at 0.8397 0.2684 0.6351; neighbours 1 Se at 1.79 Å, 1 Sb at 2.15 Å, 1 Y at 2.37 Å
O ×1 at 0.4436 0.1287 0.1176; neighbours 2 Sb at 2.02–2.08 Å, 1 Y at 2.31 Å
O ×1 at 0.5439 0.5436 0.3906; neighbours 2 Sb at 1.97–2.34 Å, 1 Y at 2.30 Å
O ×1 at 0.7722 0.9414 0.6779; neighbours 1 Se at 1.65 Å
O ×1 at 0.2816 0.5202 0.1879; neighbours 1 Se at 1.75 Å, 1 Sb at 2.13 Å
O ×1 at 0.0740 0.5714 0.6248; neighbours 1 Se at 1.67 Å, 1 Y at 2.30 Å
O ×1 at 0.0635 0.9557 0.1792; neighbours 1 Se at 1.68 Å, 1 Y at 2.22 Å
Volume 275.5 Å³ per formula unit, formation energy -2089 kJ/mol

ZnSb2Cl2O3
Space group Pnma (No. 62), 32 atoms in the conventional cell
Cell: a = 17.018 Å, b = 5.537 Å, c = 6.426 Å
Zn ×4 at 0.9100 0.7500 0.9807; neighbours 2 O at 2.05 Å, 2 Cl at 2.25 Å
Sb ×4 at 0.6159 0.7500 0.8217; neighbours 3 O at 1.95–1.99 Å
Sb ×4 at 0.7578 0.7500 0.2470; neighbours 3 O at 1.94–2.02 Å
Cl ×4 at 0.0293 0.7500 0.1309; neighbours 1 Zn at 2.25 Å
Cl ×4 at 0.8778 0.7500 0.6410; neighbours 1 Zn at 2.25 Å
O ×4 at 0.7168 0.7500 0.9647; neighbours 2 Sb at 1.94 Å
O ×8 at 0.6593 0.4833 0.6483; neighbours 2 Sb at 1.99–2.02 Å, 1 Zn at 2.05 Å
Volume 151.4 Å³ per formula unit, formation energy -1154 kJ/mol

ScClO
Space group P4/nmm (No. 129), 6 atoms in the conventional cell, origin choice 2
Cell: a = 3.538 Å, c = 7.634 Å
Sc ×2 at 0.7500 0.7500 0.1373; neighbours 4 O at 2.06 Å, 4 Cl at 2.90 Å
Cl ×2 at 0.7500 0.7500 0.6706; neighbours 4 Sc at 2.90 Å
O ×2 at 0.2500 0.7500 0.0000; neighbours 4 Sc at 2.06 Å
Volume 47.8 Å³ per formula unit, formation energy -940 kJ/mol
Same arrangement of atoms: CaHBr, UTeO, BiIO